## Crystal structures (calculated, ±5 kJ/mol per atom)

MoH8N2O5F2
Space group P-1 (No. 2), 36 atoms in the conventional cell
Cell: a = 5.937 Å, b = 7.328 Å, c = 8.441 Å, α = 97.09 °, β = 101.93 °, γ = 103.91 °
Mo ×2 at 0.8377 0.7896 0.7639; neighbours 4 O at 1.70–2.03 Å, 2 F at 1.95–2.21 Å
H ×2 at 0.8341 0.2639 0.4573; neighbours 1 N at 1.03 Å
H ×2 at 0.9433 0.1749 0.6237; neighbours 1 N at 1.04 Å
H ×2 at 0.6774 0.3812 0.9261; neighbours 1 N at 1.03 Å
H ×2 at 0.9751 0.4159 0.6378; neighbours 1 N at 1.04 Å
H ×2 at 0.3092 0.7264 0.9108; neighbours 1 N at 1.03 Å
H ×2 at 0.4046 0.8578 0.1046; neighbours 1 N at 1.02 Å
H ×2 at 0.4528 0.6910 0.4368; neighbours 1 O at 0.98 Å
H ×2 at 0.5759 0.7372 0.0303; neighbours 1 N at 1.02 Å
N ×2 at 0.8654 0.2794 0.5839; neighbours 3 H at 1.03 Å, 1 O at 1.41 Å
N ×2 at 0.4032 0.7358 0.0305; neighbours 4 H at 1.02 Å
O ×2 at 0.0690 0.9901 0.6853; neighbours 1 O at 1.49 Å, 1 Mo at 2.03 Å
O ×2 at 0.1119 0.9972 0.8665; neighbours 1 O at 1.49 Å, 1 Mo at 1.90 Å
O ×2 at 0.8100 0.6400 0.9071; neighbours 1 Mo at 1.74 Å
O ×2 at 0.6505 0.2515 0.6349; neighbours 1 H at 0.98 Å, 1 N at 1.41 Å
O ×2 at 0.6107 0.8933 0.7671; neighbours 1 Mo at 1.70 Å
F ×2 at 0.7069 0.6454 0.5403; neighbours 1 Mo at 1.95 Å
F ×2 at 0.1089 0.6414 0.7197; neighbours 1 Mo at 2.21 Å
Volume 171.5 Å³ per formula unit, formation energy -1715 kJ/mol

---

MoH8N2O5F2
Space group P-1 (No. 2), 36 atoms in the conventional cell
Cell: a = 6.291 Å, b = 7.341 Å, c = 8.487 Å, α = 69.48 °, β = 78.12 °, γ = 85.67 °
Mo ×2 at 0.2750 0.2164 0.7422; neighbours 5 O at 1.68–2.40 Å, 2 F at 1.98–2.04 Å
H ×2 at 0.1574 0.6851 0.4682; neighbours 1 N at 1.04 Å
H ×2 at 0.1341 0.8115 0.6059; neighbours 1 N at 1.03 Å
H ×2 at 0.2727 0.4898 0.0644
H ×2 at 0.9895 0.6068 0.6560; neighbours 1 N at 1.03 Å
H ×2 at 0.7102 0.4475 0.8865
H ×2 at 0.3697 0.1334 0.2066; neighbours 1 N at 1.03 Å
H ×2 at 0.5592 0.3881 0.3905; neighbours 1 O at 1.01 Å
H ×2 at 0.0334 0.1728 0.0229; neighbours 1 O at 0.98 Å
N ×2 at 0.1346 0.6761 0.5951; neighbours 3 H at 1.03 Å, 1 O at 1.40 Å
N ×2 at 0.2363 0.0848 0.3040; neighbours 1 H at 1.03 Å
O ×2 at 0.2715 0.9903 0.6783; neighbours 1 O at 1.46 Å, 1 Mo at 1.92 Å
O ×2 at 0.2293 0.9429 0.8638; neighbours 1 O at 1.46 Å, 1 Mo at 1.92 Å
O ×2 at 0.1699 0.2387 0.9591; neighbours 1 H at 0.98 Å, 1 Mo at 1.88 Å
O ×2 at 0.2930 0.5601 0.6790; neighbours 1 H at 1.01 Å, 1 N at 1.40 Å, 1 Mo at 2.40 Å
O ×2 at 0.5398 0.2486 0.7312; neighbours 1 Mo at 1.68 Å
F ×2 at 0.3330 0.3386 0.4810; neighbours 1 Mo at 2.04 Å
F ×2 at 0.9874 0.3172 0.6909; neighbours 1 Mo at 1.98 Å
Volume 179.6 Å³ per formula unit, formation energy -1181 kJ/mol